# Lowest-energy products of mixtures of solids, 0 K (computed, machine-learned potential)

Cr2Se3 + 6 Cs -> 2 Cr + 3 Cs2Se   -773 ± 40 kJ/mol
CaCl2 + PrCl3: no products of lower energy found

PtF4 + GeF4: no products of lower energy found
PdTe2 + Y2Te3: no products of lower energy found
CaI2 + RbI ⟶ RbCaI3   -10 ± 4 kJ/mol
3 GeBr2 + 2 Gd ⟶ 3 Ge + 2 GdBr3   -1121 ± 20 kJ/mol
SnCl4 + 2 Hg ⟶ Hg2Cl2 + SnCl2   -50 ± 13 kJ/mol
B2O3 + Tc2O7: no products of lower energy found
TcF4 + RuF3: no products of lower energy found
2 RhF3 + 3 Ca ⟶ 2 Rh + 3 CaF2   -2430 ± 20 kJ/mol
EuCl3 + 3 Na ⟶ Eu + 3 NaCl   -310 ± 13 kJ/mol
TmI3 + Sn: no products of lower energy found

Sc2S3 + 2 Gd -> Sc + 2 GdS + ScS   -2.28 ± 0.2 eV
TlCl + Pb: no products of lower energy found
Y2Te3 + 6 Cs -> 2 Y + 3 Cs2Te   -2.61 ± 0.4 eV
3 BiF3 + 4 BaF2 -> Ba4Bi3F17   -1.06 ± 0.17 eV
2 PdO + Ru -> 2 Pd + RuO2   -0.88 ± 0.1 eV
BeF2 + 3 KF -> K3BeF5   -1.04 ± 0.07 eV

GeCl4 + BiCl3: no products of lower energy found
2 PuTe2 + 2 Tl → Pu2Te3 + Tl2Te   -29 ± 30 kJ/mol
Lu2Se3 + CdSe → CdLu2Se4   -4 ± 20 kJ/mol
6 GeS + 2 Sm2S3 → 3 Ge + Sm4Ge3S12   -61 ± 70 kJ/mol
ZrCl4 + WCl6: no products of lower energy found
Co2S3 + 3 Ba → 2 Co + 3 BaS   -1171 ± 30 kJ/mol
HoI3 + GeI4: no products of lower energy found
CrI3 + Tb → Cr + TbI3   -353 ± 10 kJ/mol

Bi2O3 + Ac2O3: no products of lower energy found

Re2O7 + 7 Be = 2 Re + 7 BeO
Formation energies (eV): Re2O7 -13.34; Be 0.00; Re 0.00; BeO -6.33.
ΔE = 2×(0.00) + 7×(-6.33) − 1×(-13.34) − 7×(0.00) = -30.97 ± 0.3 eV

4 SnS + 3 K2S = 2 Sn + K6Sn2S7
Formation energies (eV): SnS -1.062; K2S -3.761; Sn 0.000; K6Sn2S7 -17.861.
ΔE = 2×(0.000) + 1×(-17.861) − 4×(-1.062) − 3×(-3.761) ≈ -2.33 ± 0.6 eV

3 PtS2 + 4 Pr = 3 Pt + 2 Pr2S3
Formation energies (eV): PtS2 -1.11; Pr 0.00; Pt 0.00; Pr2S3 -12.13.
ΔE = 3×(0.00) + 2×(-12.13) − 3×(-1.11) − 4×(0.00) = -20.93 ± 0.4 eV

6 VCl5 + 10 Eu = V + 10 EuCl2 + 5 VCl2
Formation energies (eV): VCl5 -6.212; Eu 0.000; V 0.000; EuCl2 -8.556; VCl2 -4.816.
ΔE = 1×(0.000) + 10×(-8.556) + 5×(-4.816) − 6×(-6.212) − 10×(0.000) ≈ -72.37 ± 0.8 eV

TbCl3 + 3 Na = Tb + 3 NaCl
Formation energies (eV): TbCl3 -10.494; Na 0.000; Tb 0.000; NaCl -4.278.
ΔE = 1×(0.000) + 3×(-4.278) − 1×(-10.494) − 3×(0.000) ≈ -2.34 ± 0.14 eV

CaTe + MnTe: no products of lower energy found

AcI3 + Ta: no products of lower energy found

3 PtCl2 + 2 Ga ⟶ 3 Pt + 2 GaCl3
Formation energies (kJ/mol): PtCl2 −132.4; Ga 0.0; Pt 0.0; GaCl3 −522.1.
ΔE = 3×(0.0) + 2×(−522.1) − 3×(−132.4) − 2×(0.0) ≈ −647 ± 20 kJ/mol

PbF4 + SbF5: no products of lower energy found

HfCl4 + Ru: no products of lower energy found

KF + AgF: no products of lower energy found